# Crystal structures (computed, ±1.2 kcal/mol per atom)

HgTiO3
Space group Pm-3m (No. 221), 5 atoms in the conventional cell
Cell: a = 3.846 Å
Ti ×1 at 0.5000 0.5000 0.5000; neighbours 6 O at 1.92 Å
Hg ×1 at 0.0000 0.0000 0.0000; neighbours 12 O at 2.72 Å
O ×3 at 0.5000 0.5000 0.0000; neighbours 2 Ti at 1.92 Å, 4 Hg at 2.72 Å
Volume 56.9 Å³ per formula unit, formation energy -225 kcal/mol

---

P2Se5
Space group P2_1/c (No. 14), 28 atoms in the conventional cell
Cell: a = 6.885 Å, b = 20.158 Å, c = 5.769 Å, β = 113.82 °
P ×4 at 0.7723 0.3333 0.7939; neighbours 3 Se at 2.25 Å
P ×4 at 0.7822 0.4545 0.2049; neighbours 3 Se at 2.25 Å
Se ×4 at 0.0596 0.3073 0.1478; neighbours 1 P at 2.26 Å, 1 Se at 2.40 Å
Se ×4 at 0.0717 0.3945 0.4354; neighbours 1 P at 2.25 Å, 1 Se at 2.40 Å
Se ×4 at 0.4920 0.3959 0.1653; neighbours 1 P at 2.25 Å, 1 Se at 2.40 Å
Se ×4 at 0.4914 0.3084 0.8842; neighbours 1 P at 2.25 Å, 1 Se at 2.40 Å
Se ×4 at 0.7718 0.4453 0.8117; neighbours 2 P at 2.25 Å
Volume 183.1 Å³ per formula unit, formation energy -6 kcal/mol

---

Al4Ti8CN3
Space group P-3m1 (No. 164), 16 atoms in the conventional cell
Cell: a = 2.998 Å, c = 27.152 Å
Ti ×2 at 0.6667 0.3333 0.9570; neighbours 3 C at 2.09 Å, 3 Al at 2.85 Å, 9 Ti at 2.90–3.00 Å
Ti ×2 at 0.6667 0.3333 0.4573; neighbours 3 N at 2.08 Å, 3 Al at 2.82 Å, 3 Ti at 2.89 Å
Ti ×2 at 0.3333 0.6667 0.2085; neighbours 3 N at 2.08 Å, 3 Al at 2.82 Å, 3 Ti at 2.89 Å
Ti ×2 at 0.3333 0.6667 0.7062; neighbours 3 N at 2.09 Å, 3 Al at 2.81 Å, 3 Ti at 2.89 Å
Al ×2 at 0.6667 0.3333 0.1264; neighbours 6 Ti at 2.82–2.85 Å, 6 Al at 3.00 Å
Al ×2 at 0.6667 0.3333 0.6245; neighbours 6 Ti at 2.81 Å, 6 Al at 3.00 Å
C ×1 at 0.0000 0.0000 0.0000; neighbours 6 Ti at 2.09 Å
N ×1 at 0.0000 0.0000 0.5000; neighbours 6 Ti at 2.08 Å
N ×2 at 0.0000 0.0000 0.2510; neighbours 6 Ti at 2.08 Å
Volume 211.4 Å³ per formula unit, formation energy -402 kcal/mol

---

Zn2SiO4
Space group Pnma (No. 62), 28 atoms in the conventional cell
Cell: a = 10.277 Å, b = 6.647 Å, c = 5.052 Å
Zn ×8 at 0.3439 0.9994 0.6758; neighbours 4 O at 1.95–1.98 Å
Si ×4 at 0.4079 0.2500 0.1768; neighbours 4 O at 1.62 Å
O ×4 at 0.3881 0.2500 0.8572; neighbours 1 Si at 1.63 Å, 2 Zn at 1.95 Å
O ×4 at 0.0600 0.2500 0.2375; neighbours 1 Si at 1.62 Å, 2 Zn at 1.95 Å
O ×8 at 0.3369 0.0503 0.2948; neighbours 1 Si at 1.63 Å, 2 Zn at 1.96–1.98 Å
Volume 86.3 Å³ per formula unit, formation energy -393 kcal/mol

---

Li6Mn9O20
Space group P-1 (No. 2), 70 atoms in the conventional cell
Cell: a = 5.710 Å, b = 5.751 Å, c = 23.622 Å, α = 89.86 °, β = 83.21 °, γ = 60.37 °
Li ×2 at 0.2488 0.8804 0.6209; neighbours 4 O at 1.87–2.00 Å
Li ×1 at 0.0000 0.0000 0.0000; neighbours 6 O at 2.05 Å
Li ×2 at 0.1498 0.9211 0.7727; neighbours 4 O at 1.92–1.96 Å
Li ×2 at 0.6486 0.6754 0.0277; neighbours 4 O at 1.92–2.01 Å
Li ×2 at 0.4441 0.2800 0.8266; neighbours 4 O at 1.93–1.95 Å
Li ×2 at 0.0634 0.4691 0.4259; neighbours 4 O at 1.89–1.97 Å
Li ×1 at 0.0000 0.0000 0.5000; neighbours 6 O at 1.99–2.07 Å
Mn ×2 at 0.1975 0.4008 0.6996; neighbours 6 O at 1.88–1.94 Å
Mn ×2 at 0.6947 0.9028 0.6991; neighbours 6 O at 1.92–2.08 Å
Mn ×2 at 0.6012 0.2003 0.5970; neighbours 6 O at 1.81–2.02 Å, 2 Mn at 2.80 Å
Mn ×2 at 0.9002 0.2961 0.9005; neighbours 6 O at 1.85–1.95 Å
Mn ×2 at 0.7964 0.6012 0.7998; neighbours 6 O at 1.90–1.94 Å
Mn ×2 at 0.6946 0.4015 0.6994; neighbours 6 O at 1.89–1.94 Å
Mn ×2 at 0.8998 0.8041 0.9004; neighbours 6 O at 1.85–1.96 Å, 1 Mn at 2.81 Å
Mn ×2 at 0.3925 0.8042 0.9004; neighbours 6 O at 1.85–1.96 Å, 1 Mn at 2.81 Å
Mn ×1 at 0.5000 0.0000 0.5000; neighbours 6 O at 1.88–1.94 Å, 2 Mn at 2.81 Å
Mn ×1 at 0.5000 0.5000 0.5000; neighbours 6 O at 1.88–1.94 Å, 2 Mn at 2.80 Å
O ×2 at 0.4036 0.0771 0.6540; neighbours 3 Mn at 1.88–2.01 Å, 1 Li at 1.96 Å
O ×2 at 0.4069 0.5218 0.6536; neighbours 3 Mn at 1.90–2.02 Å, 1 Li at 2.00 Å
O ×2 at 0.9044 0.5284 0.6563; neighbours 3 Mn at 1.89–2.07 Å, 1 Li at 1.93 Å
O ×2 at 0.9799 0.2845 0.7477; neighbours 3 Mn at 1.94 Å, 1 Li at 1.95 Å
O ×2 at 0.0924 0.9549 0.8564; neighbours 3 Mn at 1.93 Å, 1 Li at 1.96 Å
O ×2 at 0.1939 0.1342 0.9413; neighbours 2 Mn at 1.86 Å, 2 Li at 1.92–2.05 Å
O ×2 at 0.9823 0.7301 0.7469; neighbours 1 Li at 1.92 Å, 3 Mn at 1.92–1.94 Å
O ×2 at 0.5337 0.7281 0.7470; neighbours 1 Li at 1.92 Å, 3 Mn at 1.92–1.95 Å
O ×2 at 0.0580 0.4726 0.8518; neighbours 3 Mn at 1.90–1.96 Å, 1 Li at 1.93 Å
O ×2 at 0.8571 0.0769 0.6525; neighbours 3 Mn at 1.91–1.94 Å, 1 Li at 1.99 Å
O ×2 at 0.6133 0.4721 0.8520; neighbours 3 Mn at 1.90–1.96 Å, 1 Li at 1.93 Å
O ×2 at 0.6156 0.9139 0.8509; neighbours 3 Mn at 1.91–1.96 Å, 1 Li at 1.95 Å
O ×2 at 0.8088 0.3266 0.0582; neighbours 2 Mn at 1.85 Å, 2 Li at 1.93–2.06 Å
O ×2 at 0.4877 0.2750 0.7442; neighbours 3 Mn at 1.90–2.08 Å, 1 Li at 1.93 Å
O ×2 at 0.7042 0.6473 0.9421; neighbours 3 Mn at 1.94 Å, 1 Li at 2.01 Å
O ×2 at 0.7290 0.1337 0.9414; neighbours 2 Mn at 1.85 Å, 2 Li at 1.92–2.06 Å
O ×2 at 0.6757 0.1637 0.4588; neighbours 2 Li at 1.87–1.99 Å, 2 Mn at 1.88 Å
O ×2 at 0.3294 0.3337 0.5469; neighbours 3 Mn at 1.91–1.94 Å, 1 Li at 1.97 Å
O ×2 at 0.2387 0.6510 0.4488; neighbours 2 Mn at 1.81–1.89 Å, 2 Li at 1.89–2.07 Å
O ×2 at 0.2408 0.1078 0.4477; neighbours 2 Mn at 1.81–1.90 Å, 2 Li at 1.91–2.06 Å
Volume 334.1 Å³ per formula unit, formation energy -1677 kcal/mol

---

BaCuSO
Space group Cmcm (No. 63), 16 atoms in the conventional cell
Cell: a = 3.933 Å, b = 12.549 Å, c = 6.011 Å
Ba ×4 at 0.5000 0.6050 0.7500; neighbours 4 O at 2.80 Å, 5 S at 3.19–3.70 Å
Cu ×4 at 0.0000 0.6018 0.2500; neighbours 2 O at 1.97 Å, 2 S at 2.26 Å
S ×4 at 0.5000 0.6900 0.2500; neighbours 2 Cu at 2.26 Å, 5 Ba at 3.19–3.70 Å
O ×4 at 0.0000 0.5000 0.5000; neighbours 2 Cu at 1.97 Å, 4 Ba at 2.80 Å
Volume 74.2 Å³ per formula unit, formation energy -147 kcal/mol